Polymorphs of Sr2MgFeTiO6 (calculated, from a machine-learned potential, ±7 kJ/mol)

1) P1, 178.9 Å³ per formula unit, energy above the lowest 74.9 kJ/mol; a = 5.395 Å, b = 5.461 Å, c = 6.713 Å, α = 66.2 °, β = 81.9 °, γ = 89.6 °
   Sr: 7 O at 2.32–3.05 Å
   Mg: 5 O at 2.01–2.07 Å
   Ti: 6 O at 1.80–2.25 Å
   Fe: 4 O at 1.95–1.96 Å
   O: 0 to 1 Mg at 2.01–2.07 Å, 1 Ti at 1.80–2.25 Å, 2 to 3 Sr at 2.32–3.05 Å, 0 to 1 Fe at 1.95–1.96 Å
2) P1, 149.9 Å³ per formula unit, energy above the lowest 0.0 kJ/mol; a = 5.487 Å, b = 5.563 Å, c = 6.267 Å, α = 65.3 °, β = 67.7 °, γ = 62.4 °
   Sr: 8 O at 2.42–3.19 Å
   Mg: 4 O at 1.91–1.99 Å
   Ti: 5 O at 1.84–2.02 Å
   Fe: 3 O at 1.84–1.91 Å
   O: 0 to 1 Fe at 1.84–1.91 Å, 0 to 1 Ti at 1.84–2.02 Å, 2 to 3 Sr at 2.42–3.19 Å, 0 to 1 Mg at 1.91–1.99 Å